## Crystal structures (computed, ±5 kJ/mol per atom)

Pd2AuSn2
Space group P3m1 (No. 156), 5 atoms in the conventional cell
Cell: a = 4.414 Å, c = 5.548 Å
Sn ×1 at 0.0000 0.0000 0.2635; neighbours 5 Pd at 2.73–2.88 Å, 3 Au at 2.89 Å
Sn ×1 at 0.3333 0.6667 0.6925; neighbours 6 Pd at 2.59–2.75 Å, 3 Au at 3.12 Å
Pd ×1 at 0.0000 0.0000 0.7720; neighbours 5 Sn at 2.59–2.82 Å, 3 Au at 2.89 Å, 3 Pd at 2.95 Å
Pd ×1 at 0.6667 0.3333 0.5052; neighbours 2 Au at 2.71–2.84 Å, 6 Sn at 2.75–2.88 Å, 3 Pd at 2.95 Å
Au ×1 at 0.6667 0.3333 0.0169; neighbours 5 Pd at 2.71–2.89 Å, 6 Sn at 2.89–3.12 Å
Volume 93.6 Å³ per formula unit, formation energy -210 kJ/mol

Li8NbS6
Space group R-3 (No. 148), 45 atoms in the conventional cell
Cell: a = 6.670 Å, c = 18.320 Å
Li ×18 at 0.9754 0.3207 0.5463; neighbours 4 S at 2.35–2.47 Å
Li ×6 at 0.0000 0.0000 0.6630; neighbours 6 S at 2.63–2.77 Å
Nb ×3 at 0.6667 0.3333 0.3333; neighbours 6 S at 2.53 Å
S ×18 at 0.9754 0.3252 0.4112; neighbours 6 Li at 2.35–2.77 Å, 1 Nb at 2.53 Å
Volume 235.3 Å³ per formula unit, formation energy -2010 kJ/mol

BiNbTe2O8
Space group Pbca (No. 61), 96 atoms in the conventional cell
Cell: a = 5.589 Å, b = 8.112 Å, c = 31.027 Å
Nb ×8 at 0.7367 0.4434 0.2091; neighbours 6 O at 1.79–2.28 Å
Bi ×8 at 0.2959 0.6379 0.0399; neighbours 7 O at 2.22–2.78 Å
Te ×8 at 0.7668 0.8668 0.0803; neighbours 4 O at 1.90–2.28 Å
Te ×8 at 0.2402 0.8692 0.6651; neighbours 3 O at 1.85–1.89 Å
O ×8 at 0.6905 0.6851 0.3922; neighbours 1 Te at 1.85 Å, 1 Bi at 2.22 Å
O ×8 at 0.5108 0.0403 0.8342; neighbours 1 Te at 1.89 Å, 1 Nb at 2.04 Å
O ×8 at 0.9904 0.8782 0.4551; neighbours 1 Te at 1.90 Å, 2 Bi at 2.24–2.65 Å
O ×8 at 0.0053 0.4910 0.3418; neighbours 1 Te at 1.88 Å, 1 Nb at 2.08 Å
O ×8 at 0.6695 0.5977 0.0685; neighbours 2 Te at 1.94–2.28 Å, 1 Bi at 2.29 Å
O ×8 at 0.4877 0.8301 0.4652; neighbours 1 Te at 1.90 Å, 3 Bi at 2.33–2.78 Å
O ×8 at 0.9454 0.0222 0.7565; neighbours 2 Nb at 1.90–1.97 Å
O ×8 at 0.2320 0.2233 0.2955; neighbours 2 Nb at 1.79–2.28 Å
Volume 175.8 Å³ per formula unit, formation energy -1954 kJ/mol

BaPb3
Space group P4mm (No. 99), 4 atoms in the conventional cell
Cell: a = 4.944 Å, c = 5.320 Å
Ba ×1 at 0.0000 0.0000 0.0337; neighbours 12 Pb at 3.55–3.68 Å, 6 Ba at 4.94–5.32 Å
Pb ×1 at 0.5000 0.5000 0.9218; neighbours 4 Pb at 3.26 Å, 4 Ba at 3.55 Å
Pb ×2 at 0.5000 0.0000 0.5222; neighbours 6 Pb at 3.26–3.50 Å, 4 Ba at 3.59–3.68 Å
Volume 130.0 Å³ per formula unit, formation energy -194 kJ/mol


## Crystal structure (±0.7 kcal/mol per atom)

Li9Co5Mn2O16
Space group P1 (No. 1), 32 atoms in the conventional cell
Cell: a = 4.862 Å, b = 5.614 Å, c = 9.934 Å, α = 73.60 °, β = 80.48 °, γ = 90.00 °
Li ×1 at 0.2356 0.8723 0.2662; neighbours 6 O at 1.98–2.24 Å
Li ×1 at 0.2409 0.8867 0.7321; neighbours 6 O at 1.93–2.27 Å
Li ×1 at 0.7592 0.1229 0.2677; neighbours 6 O at 1.93–2.26 Å
Li ×1 at 0.7627 0.1282 0.7295; neighbours 6 O at 1.96–2.25 Å
Li ×1 at 0.2379 0.3597 0.2679; neighbours 6 O at 1.97–2.24 Å
Li ×1 at 0.2550 0.3794 0.7384; neighbours 6 O at 1.93–2.18 Å
Li ×1 at 0.7450 0.6135 0.2615; neighbours 6 O at 1.92–2.18 Å
Li ×1 at 0.7639 0.6365 0.7364; neighbours 6 O at 2.00–2.22 Å
Li ×1 at 0.0002 0.0054 0.5000; neighbours 6 O at 1.98–2.04 Å
Mn ×1 at 0.9996 0.9998 0.9999; neighbours 6 O at 1.90 Å
Mn ×1 at 0.5005 0.7564 0.4999; neighbours 6 O at 1.87–1.95 Å
Co ×1 at 0.4997 0.2505 0.0008; neighbours 6 O at 1.89–1.92 Å
Co ×1 at 0.5000 0.2479 0.5000; neighbours 6 O at 1.91–1.94 Å
Co ×1 at 1.0000 0.4997 0.0002; neighbours 6 O at 1.90–1.92 Å
Co ×1 at 0.0001 0.4989 0.5000; neighbours 6 O at 1.91–1.93 Å
Co ×1 at 0.5000 0.7489 0.9992; neighbours 6 O at 1.90–1.93 Å
O ×1 at 0.1303 0.6976 0.1078; neighbours 1 Mn at 1.91 Å, 2 Co at 1.91 Å, 3 Li at 2.17–2.23 Å
O ×1 at 0.1411 0.6820 0.6142; neighbours 1 Mn at 1.90 Å, 1 Co at 1.93 Å, 4 Li at 1.94–2.04 Å
O ×1 at 0.6332 0.9443 0.1079; neighbours 1 Mn at 1.90 Å, 2 Co at 1.92 Å, 3 Li at 2.18–2.26 Å
O ×1 at 0.6079 0.9381 0.6154; neighbours 1 Mn at 1.87 Å, 1 Co at 1.92 Å, 4 Li at 1.93–2.03 Å
O ×1 at 0.1279 0.1934 0.1097; neighbours 1 Mn at 1.91 Å, 2 Co at 1.92 Å, 3 Li at 2.13–2.18 Å
O ×1 at 0.1360 0.2053 0.6142; neighbours 2 Co at 1.91 Å, 4 Li at 1.93–1.99 Å
O ×1 at 0.6299 0.4478 0.1062; neighbours 3 Co at 1.90 Å, 3 Li at 2.16–2.24 Å
O ×1 at 0.6318 0.4457 0.6104; neighbours 2 Co at 1.91–1.94 Å, 1 Mn at 1.95 Å, 3 Li at 2.01–2.04 Å
O ×1 at 0.3923 0.0537 0.3845; neighbours 1 Mn at 1.87 Å, 1 Co at 1.92 Å, 4 Li at 1.93–2.03 Å
O ×1 at 0.3667 0.0550 0.8917; neighbours 1 Mn at 1.90 Å, 2 Co at 1.92 Å, 3 Li at 2.15–2.25 Å
O ×1 at 0.8646 0.3190 0.3860; neighbours 2 Co at 1.91 Å, 4 Li at 1.92–1.98 Å
O ×1 at 0.8694 0.3029 0.8923; neighbours 1 Mn at 1.91 Å, 2 Co at 1.91 Å, 3 Li at 2.17–2.24 Å
O ×1 at 0.3684 0.5561 0.3896; neighbours 2 Co at 1.91–1.94 Å, 1 Mn at 1.95 Å, 3 Li at 2.02 Å
O ×1 at 0.3695 0.5511 0.8943; neighbours 3 Co at 1.89 Å, 3 Li at 2.18–2.27 Å
O ×1 at 0.8589 0.7960 0.3855; neighbours 1 Mn at 1.89 Å, 1 Co at 1.93 Å, 4 Li at 1.95–2.04 Å
O ×1 at 0.8719 0.8054 0.8904; neighbours 1 Mn at 1.91 Å, 2 Co at 1.92 Å, 3 Li at 2.14–2.18 Å
Volume 256.3 Å³ per formula unit, formation energy −1403 kcal/mol